## Crystal structures (calculated, machine-learned potential, ±0.05 eV per atom)

K2Sn3Sb2S10
Space group P2_1/c (No. 14), 34 atoms in the conventional cell
Cell: a = 6.677 Å, b = 13.149 Å, c = 11.572 Å, β = 116.89 °
K ×4 at 0.5579 0.3254 0.6767; neighbours 7 S at 3.17–3.72 Å
Sn ×2 at 0.5000 0.0000 0.5000; neighbours 6 S at 2.53–2.57 Å
Sn ×4 at 0.8856 0.0517 0.8440; neighbours 5 S at 2.38–2.80 Å
Sb ×4 at 0.9922 0.1556 0.5890; neighbours 3 S at 2.44–2.50 Å
S ×4 at 0.5880 0.1814 0.4653; neighbours 1 Sb at 2.44 Å, 1 Sn at 2.53 Å, 2 K at 3.17–3.26 Å
S ×4 at 0.9267 0.9766 0.6289; neighbours 1 Sb at 2.48 Å, 2 Sn at 2.57–2.80 Å, 1 K at 3.72 Å
S ×4 at 0.5103 0.9513 0.2872; neighbours 2 Sn at 2.38–2.57 Å, 2 K at 3.28–3.71 Å
S ×4 at 0.0499 0.2041 0.8110; neighbours 1 Sn at 2.40 Å, 1 Sb at 2.50 Å, 1 K at 3.34 Å
S ×4 at 0.0944 0.8995 0.9422; neighbours 2 Sn at 2.41–2.50 Å, 1 K at 3.33 Å
Volume 453.1 Å³ per formula unit, formation energy -11.48 eV per formula unit

---

PbCN2I3
Space group P1 (No. 1), 14 atoms in the conventional cell
Cell: a = 7.659 Å, b = 7.746 Å, c = 7.953 Å, α = 81.30 °, β = 62.14 °, γ = 79.99 °
Pb ×1 at 0.1084 0.5428 0.9145; neighbours 2 N at 2.89 Å, 6 I at 3.17–3.43 Å
Pb ×1 at 0.0137 0.0431 0.0079; neighbours 6 I at 2.90–3.09 Å
C ×1 at 0.3500 0.3374 0.4064; neighbours 2 N at 1.23 Å
C ×1 at 0.6302 0.7355 0.6358; neighbours 2 N at 1.23 Å
I ×1 at 0.8872 0.2683 0.3173; neighbours 2 Pb at 2.92–3.43 Å
I ×1 at 0.8211 0.3473 0.8365; neighbours 2 Pb at 3.05–3.20 Å
I ×1 at 0.4004 0.1760 0.8494; neighbours 2 Pb at 2.93–3.24 Å
I ×1 at 0.1539 0.8927 0.6344; neighbours 2 Pb at 2.99–3.19 Å
I ×1 at 0.2110 0.7328 0.1773; neighbours 2 Pb at 3.09–3.17 Å
I ×1 at 0.6919 0.8294 0.1379; neighbours 2 Pb at 2.90–3.42 Å
N ×1 at 0.4015 0.2314 0.2866; neighbours 1 C at 1.23 Å
N ×1 at 0.2987 0.4435 0.5259; neighbours 1 C at 1.23 Å, 1 Pb at 2.90 Å
N ×1 at 0.5134 0.6245 0.7081; neighbours 1 C at 1.23 Å, 1 Pb at 2.89 Å
N ×1 at 0.7457 0.8478 0.5619; neighbours 1 C at 1.23 Å
Volume 204.7 Å³ per formula unit, formation energy 3.50 eV per formula unit

---

Sr11Cd6Sb12
Space group C2/m (No. 12), 58 atoms in the conventional cell
Cell: a = 32.743 Å, b = 4.741 Å, c = 12.538 Å, β = 109.73 °
Sr ×4 at 0.5189 0.5000 0.1805; neighbours 8 Sb at 3.37–4.05 Å, 4 Cd at 3.45–3.54 Å, 7 Sr at 4.18–4.74 Å
Sr ×4 at 0.6137 0.5000 0.0051; neighbours 6 Sb at 3.24–3.40 Å, 5 Cd at 3.35–4.02 Å, 5 Sr at 4.01–4.74 Å
Sr ×4 at 0.6260 0.5000 0.5156; neighbours 6 Sb at 3.27–3.50 Å, 2 Cd at 4.00 Å, 8 Sr at 4.00–4.76 Å
Sr ×4 at 0.7002 0.5000 0.8427; neighbours 6 Sb at 3.37–3.57 Å, 3 Cd at 3.60–3.92 Å, 7 Sr at 4.00–4.81 Å
Sr ×4 at 0.7788 0.5000 0.6323; neighbours 6 Sb at 3.26–3.99 Å, 3 Cd at 3.43–3.74 Å, 8 Sr at 3.99–4.76 Å
Sr ×2 at 0.0000 0.0000 0.5000; neighbours 6 Sb at 3.36–3.40 Å, 4 Cd at 3.78 Å, 6 Sr at 4.06–4.74 Å
Cd ×4 at 0.5472 0.0000 0.7455; neighbours 4 Sb at 2.78–3.24 Å, 6 Sr at 3.54–4.02 Å
Cd ×4 at 0.6001 0.0000 0.2439; neighbours 4 Sb at 2.81–2.99 Å, 7 Sr at 3.45–4.00 Å
Cd ×4 at 0.7815 0.0000 0.8320; neighbours 4 Sb at 2.86–3.06 Å, 6 Sr at 3.35–3.92 Å
Sb ×4 at 0.9537 0.5000 0.6169; neighbours 2 Cd at 2.87–2.94 Å, 6 Sr at 3.37–3.50 Å
Sb ×4 at 0.9569 0.5000 0.9996; neighbours 1 Sb at 2.82 Å, 2 Cd at 2.99–3.24 Å, 6 Sr at 3.30–3.54 Å
Sb ×4 at 0.7052 0.0000 0.6349; neighbours 1 Cd at 2.86 Å, 7 Sr at 3.39–3.57 Å
Sb ×4 at 0.6911 0.0000 0.0317; neighbours 2 Cd at 2.88 Å, 6 Sr at 3.37–3.99 Å
Sb ×4 at 0.6491 0.5000 0.2818; neighbours 3 Cd at 2.81–3.06 Å, 5 Sr at 3.26–4.02 Å
Sb ×4 at 0.9106 0.0000 0.2676; neighbours 2 Cd at 2.78 Å, 5 Sr at 3.24–4.05 Å
Volume 916.1 Å³ per formula unit, formation energy -27.64 eV per formula unit

---

Pd3In
Space group P4/mmm (No. 123), 4 atoms in the conventional cell
Cell: a = 3.282 Å, c = 5.775 Å
In ×1 at 0.5000 0.5000 0.0000; neighbours 10 Pd at 2.73–2.89 Å, 4 In at 3.28 Å
Pd ×2 at 0.0000 0.0000 0.2502; neighbours 10 Pd at 2.73–3.28 Å, 4 In at 2.73 Å
Pd ×1 at 0.5000 0.5000 0.5000; neighbours 12 Pd at 2.73–3.28 Å, 2 In at 2.89 Å
Volume 62.2 Å³ per formula unit, formation energy -1.78 eV per formula unit
Same arrangement of atoms: Co3Sn, Ag3In